Relaxed crystal structures (computed, from a machine-learned potential, ±0.03 eV/atom)

Na9MgTa5Si9O36
Space group P1 (No. 1), 360 atoms in the conventional cell
Cell: a = 8.931 Å, b = 22.001 Å, c = 23.589 Å, α = 90.05 °, β = 100.89 °, γ = 90.04 °
Na: neighbours 6 to 9 O at 2.27–3.02 Å
Mg: neighbours 6 O at 1.99–2.20 Å
Ta: neighbours 6 O at 1.87–2.09 Å
Si: neighbours 4 O at 1.57–1.69 Å
O: neighbours 1 Si at 1.57–1.69 Å, 0 to 1 Ta at 1.87–2.09 Å, 0 to 3 Na at 2.27–3.02 Å, 0 to 1 Mg at 1.99–2.20 Å
Volume 758.5 Å³ per formula unit, formation energy −2.944 eV/atom

Na9MgTa5Si9O36
Space group P1 (No. 1), 120 atoms in the conventional cell
Cell: a = 8.916 Å, b = 12.717 Å, c = 15.430 Å, α = 114.30 °, β = 106.31 °, γ = 90.39 °
Na: neighbours 6 to 9 O at 2.23–3.03 Å
Mg: neighbours 6 O at 1.99–2.18 Å
Ta: neighbours 6 O at 1.88–2.08 Å
Si: neighbours 4 O at 1.56–1.67 Å
O: neighbours 1 Si at 1.56–1.67 Å, 0 to 1 Ta at 1.88–2.08 Å, 0 to 3 Na at 2.23–3.03 Å, 0 to 1 Mg at 1.99–2.18 Å
Volume 757.6 Å³ per formula unit, formation energy −2.945 eV/atom

Na4MgTi2Si2O10
Space group P-4m2 (No. 115), 19 atoms in the conventional cell
Cell: a = 6.700 Å, c = 5.052 Å
Na ×4 at 0.2831 0.7169 0.0000; neighbours 6 O at 2.18–2.60 Å
Mg ×1 at 0.0000 0.0000 0.0000; neighbours 4 O at 1.94 Å
Ti ×2 at 0.5000 0.0000 0.5532; neighbours 5 O at 1.77–2.23 Å
Si ×1 at 0.5000 0.5000 0.5000; neighbours 4 O at 1.63 Å
Si ×1 at 0.0000 0.0000 0.5000; neighbours 4 O at 1.64 Å
O ×2 at 0.5000 0.0000 0.2030; neighbours 1 Ti at 1.77 Å, 4 Na at 2.60 Å
O ×4 at 0.1882 0.0000 0.7069; neighbours 1 Si at 1.64 Å, 1 Mg at 1.94 Å, 1 Ti at 2.23 Å, 2 Na at 2.49 Å
O ×4 at 0.5000 0.2976 0.6794; neighbours 1 Si at 1.63 Å, 1 Ti at 2.09 Å, 2 Na at 2.18 Å
Volume 226.8 Å³ per formula unit, formation energy −2.662 eV/atom

Na4MgTi2Si2O10
Space group P4mm (No. 99), 19 atoms in the conventional cell
Cell: a = 6.367 Å, c = 5.758 Å
Na ×4 at 0.2690 0.7310 0.4822; neighbours 6 O at 2.46–2.56 Å
Mg ×1 at 0.0000 0.0000 0.6853; neighbours 5 O at 1.76–1.99 Å
Ti ×1 at 0.5000 0.5000 0.0275; neighbours 5 O at 1.74–1.99 Å
Ti ×1 at 0.0000 0.0000 0.0673; neighbours 5 O at 1.80–2.37 Å
Si ×2 at 0.0000 0.5000 0.9737; neighbours 4 O at 1.62–1.65 Å
O ×1 at 0.5000 0.5000 0.7258; neighbours 1 Ti at 1.74 Å, 4 Na at 2.51 Å
O ×1 at 0.0000 0.0000 0.3799; neighbours 1 Mg at 1.76 Å, 1 Ti at 1.80 Å, 4 Na at 2.49 Å
O ×4 at 0.5000 0.7929 0.1470; neighbours 1 Si at 1.65 Å, 1 Ti at 1.99 Å, 2 Na at 2.46 Å
O ×4 at 0.2913 0.0000 0.8115; neighbours 1 Si at 1.62 Å, 1 Mg at 1.99 Å, 1 Ti at 2.37 Å, 2 Na at 2.56 Å
Volume 233.4 Å³ per formula unit, formation energy −2.530 eV/atom

Na2Mg3Zn2Si12O30
Space group P1 (No. 1), 98 atoms in the conventional cell
Cell: a = 10.122 Å, b = 10.135 Å, c = 14.160 Å, α = 89.88 °, β = 89.93 °, γ = 60.07 °
Na: neighbours 6 O at 2.41–2.84 Å
Mg: neighbours 4 to 6 O at 1.93–2.11 Å
Zn: neighbours 4 O at 1.93–1.97 Å
Si: neighbours 4 O at 1.58–1.65 Å
O: neighbours 1 to 2 Si at 1.58–1.65 Å, 0 to 1 Na at 2.41–2.84 Å, 0 to 2 Mg at 1.93–2.11 Å, 0 to 1 Zn at 1.93–1.97 Å
Volume 629.4 Å³ per formula unit, formation energy −3.035 eV/atom

Na2MgSm2Ti3O10
Space group Imm2 (No. 44), 36 atoms in the conventional cell
Cell: a = 4.064 Å, b = 32.240 Å, c = 3.809 Å
Na ×4 at 0.0000 0.7191 0.3738; neighbours 4 O at 2.25–2.67 Å
Sm ×4 at 0.0000 0.6015 0.5023; neighbours 7 O at 2.28–3.27 Å
Mg ×2 at 0.0000 0.0000 0.0020; neighbours 4 O at 1.90–2.03 Å
Ti ×4 at 0.0000 0.8400 0.5027; neighbours 5 O at 1.74–2.08 Å
Ti ×2 at 0.5000 0.0000 0.5020; neighbours 6 O at 1.90–2.03 Å
O ×4 at 0.5000 0.8513 0.5026; neighbours 2 Ti at 2.06 Å, 2 Sm at 2.44 Å, 1 Na at 2.67 Å
O ×4 at 0.0000 0.8661 0.0020; neighbours 2 Ti at 2.08 Å, 2 Sm at 2.28 Å
O ×4 at 0.0000 0.7861 0.5382; neighbours 1 Ti at 1.74 Å, 3 Na at 2.25–2.41 Å
O ×2 at 0.0000 0.0000 0.5020; neighbours 2 Mg at 1.90 Å, 2 Ti at 2.03 Å
O ×4 at 0.0000 0.5618 0.0022; neighbours 1 Ti at 1.99 Å, 2 Sm at 2.29 Å
O ×2 at 0.5000 0.0000 0.0020; neighbours 2 Ti at 1.90 Å, 2 Mg at 2.03 Å, 2 Sm at 3.27 Å
Volume 249.5 Å³ per formula unit, formation energy −2.953 eV/atom